Relaxed crystal structure (computed, from a machine-learned potential, ±0.7 kcal/mol per atom)

### LiPrMo2O8
Space group P2/c (No. 13), 24 atoms in the conventional cell
Cell: a = 4.984 Å, b = 5.891 Å, c = 10.922 Å, β = 111.15 °
Li ×2; neighbours 4 O at 2.05–2.07 Å
Pr ×2; neighbours 8 O at 2.28–2.74 Å
Mo ×4; neighbours 6 O at 1.75–2.37 Å
O ×4; neighbours 2 Mo at 1.97–2.08 Å, 1 Pr at 2.28 Å
O ×4; neighbours 1 Mo at 1.76 Å, 1 Pr at 2.35 Å
O ×4; neighbours 2 Mo at 1.83–2.37 Å, 1 Li at 2.05 Å, 1 Pr at 2.74 Å
O ×4; neighbours 1 Mo at 1.75 Å, 1 Li at 2.07 Å, 1 Pr at 2.56 Å
Volume 149.5 Å³ per formula unit, formation energy -695 kcal/mol